Cu2EO4, E = Sm, Eu, Gd and Dy, space group C2/c (No. 15) (computed, from a machine-learned potential, ±3 kJ/mol per atom)

compound  a (Å)  b (Å)  c (Å)  β (°)  volume per formula unit (Å³)  E–O distance (Å)  formation energy from the elements (kJ/mol)
Cu2SmO4   7.886  9.624  5.660  133.4  78.1                          2.38              -1282
Cu2EuO4   7.870  9.601  5.647  133.3  77.6                          2.38              -1191
Cu2GdO4   7.841  9.592  5.630  133.4  77.0                          2.37              -1293
Cu2DyO4   7.780  9.557  5.588  133.3  75.6                          2.34              -1307